## Crystal structures (calculated, from a machine-learned potential, ±5 kJ/mol per atom)

### CdGd2S4
Space group I-42d (No. 122), 28 atoms in the conventional cell
Cell: a = 8.233 Å, c = 8.573 Å
Gd ×8 at 0.6351 0.2500 0.1250
Cd ×4 at 0.5000 0.5000 0.5000
S ×16 at 0.9308 0.1913 0.3132
Volume 145.3 Å³ per formula unit, formation energy -1254 kJ/mol

### BaH2O2
Space group P1 (No. 1), 40 atoms in the conventional cell
Cell: a = 7.102 Å, b = 7.616 Å, c = 9.195 Å, α = 89.76 °, β = 82.78 °, γ = 87.65 °
Ba ×1 at 0.2368 0.1254 0.0926
Ba ×1 at 0.7244 0.3605 0.5987
Ba ×1 at 0.7634 0.9042 0.8995
Ba ×1 at 0.2618 0.6153 0.3885
Ba ×1 at 0.3009 0.0341 0.6638
Ba ×1 at 0.7997 0.4631 0.1721
Ba ×1 at 0.7163 0.9554 0.3122
Ba ×1 at 0.1881 0.5355 0.8205
H ×1 at 0.1878 0.0248 0.3816
H ×1 at 0.6718 0.5061 0.8878
H ×1 at 0.8145 0.9553 0.6038
H ×1 at 0.1473 0.5970 0.1154
H ×1 at 0.4348 0.7715 0.8264
H ×1 at 0.7429 0.6682 0.4797
H ×1 at 0.5629 0.2232 0.1766
H ×1 at 0.0652 0.2904 0.6703
H ×1 at 0.1255 0.8158 0.0268
H ×1 at 0.5661 0.7626 0.6196
H ×1 at 0.9131 0.2711 0.8828
H ×1 at 0.4209 0.2392 0.3858
H ×1 at 0.9644 0.7384 0.6023
H ×1 at 0.4685 0.7333 0.0912
H ×1 at 0.0386 0.2484 0.4007
H ×1 at 0.5302 0.2643 0.9059
O ×1 at 0.3188 0.9810 0.3720
O ×1 at 0.8058 0.5267 0.8708
O ×1 at 0.6824 0.9962 0.6117
O ×1 at 0.1796 0.4721 0.1184
O ×1 at 0.3711 0.8417 0.9069
O ×1 at 0.8597 0.6401 0.4172
O ×1 at 0.6191 0.1639 0.0869
O ×1 at 0.1205 0.3500 0.5823
O ×1 at 0.0095 0.8227 0.0947
O ×1 at 0.4853 0.6630 0.6187
O ×1 at 0.0131 0.1816 0.8588
O ×1 at 0.5190 0.3241 0.3676
O ×1 at 0.0376 0.8042 0.6635
O ×1 at 0.5553 0.7219 0.1640
O ×1 at 0.9668 0.1943 0.3312
O ×1 at 0.4555 0.2815 0.8253
Volume 61.6 Å³ per formula unit, formation energy -961 kJ/mol

### GdCd3
Space group P6_3/mmc (No. 194), 8 atoms in the conventional cell
Cell: a = 6.574 Å, c = 4.912 Å
Gd ×2 at 0.6667 0.3333 0.7500
Cd ×6 at 0.1599 0.3198 0.7500
Volume 91.9 Å³ per formula unit, formation energy -119 kJ/mol
Same arrangement of atoms: WRh3, WIr3, EuTl3, Mg3Ce

### GdCd2
Space group P6/mmm (No. 191), 3 atoms in the conventional cell
Cell: a = 4.926 Å, c = 3.422 Å
Gd ×1 at 0.0000 0.0000 0.0000
Cd ×2 at 0.6667 0.3333 0.5000
Volume 71.9 Å³ per formula unit, formation energy -108 kJ/mol
Same arrangement of atoms: ErCd2, SmCd2

## Lowest-energy products of mixtures of solids, 0 K

GdCl3 + PmCl3: no products of lower energy found

Cs2Se + Cu: no products of lower energy found

Mg3N2 + GaN: no products of lower energy found

3 SiO2 + 4 Ho → 3 Si + 2 Ho2O3
Formation energies (kcal/mol): SiO2 -220.34; Ho 0.00; Si 0.00; Ho2O3 -451.24.
ΔE = 3×(0.00) + 2×(-451.24) − 3×(-220.34) − 4×(0.00) ≈ -241 ± 6 kcal/mol

PmCl3 + Tl: no products of lower energy found

IrCl3 + UCl6: no products of lower energy found

SrI2 + Eu: no products of lower energy found

Ag2O + MgO: no products of lower energy found

SrF2 + FeF2: no products of lower energy found

PrBr3 + Ti: no products of lower energy found

## Crystal structures

### Gd2CCl2
Space group P-3m1 (No. 164), 5 atoms in the conventional cell
Cell: a = 3.742 Å, c = 9.203 Å
Gd ×2 at 0.3333 0.6667 0.3515; neighbours 3 C at 2.56 Å, 3 Cl at 2.78 Å
C ×1 at 0.0000 0.0000 0.5000; neighbours 6 Gd at 2.56 Å
Cl ×2 at 0.3333 0.6667 0.8386; neighbours 3 Gd at 2.78 Å
Volume 111.6 Å³ per formula unit, formation energy -832 kJ/mol
Same arrangement of atoms: La2PI2

### CoCu3P4O16
Space group Pm (No. 6), 24 atoms in the conventional cell
Cell: a = 4.961 Å, b = 5.874 Å, c = 9.883 Å, β = 93.30 °
Co ×1 at 0.9500 0.5000 0.7055; neighbours 6 O at 1.90–2.23 Å
Cu ×1 at 0.1231 0.0000 0.3116; neighbours 4 O at 1.82 Å
Cu ×1 at 0.3526 0.0000 0.8107; neighbours 4 O at 1.79–1.84 Å
Cu ×1 at 0.6246 0.5000 0.1907; neighbours 4 O at 1.81 Å
P ×1 at 0.0799 0.5000 0.3926; neighbours 4 O at 1.52–1.54 Å
P ×1 at 0.4483 0.5000 0.8918; neighbours 4 O at 1.49–1.57 Å
P ×1 at 0.5440 0.0000 0.1150; neighbours 4 O at 1.53 Å
P ×1 at 0.9202 0.0000 0.6026; neighbours 4 O at 1.53–1.55 Å
O ×1 at 0.1429 0.5000 0.5445; neighbours 1 P at 1.52 Å, 1 Co at 1.90 Å
O ×2 at 0.2160 0.7010 0.3238; neighbours 1 P at 1.54 Å, 1 Cu at 1.82 Å
O ×1 at 0.2290 0.0000 0.6369; neighbours 1 P at 1.55 Å, 1 Cu at 1.79 Å
O ×1 at 0.2430 0.0000 0.1399; neighbours 1 P at 1.53 Å, 1 Cu at 1.83 Å
O ×2 at 0.2789 0.6937 0.8174; neighbours 1 P at 1.57 Å, 1 Cu at 1.84 Å, 1 Co at 2.23 Å
O ×1 at 0.3914 0.5000 0.0421; neighbours 1 P at 1.53 Å, 1 Cu at 1.82 Å
O ×1 at 0.5736 0.0000 0.9613; neighbours 1 P at 1.53 Å, 1 Cu at 1.80 Å
O ×2 at 0.7014 0.1993 0.1812; neighbours 1 P at 1.53 Å, 1 Cu at 1.81 Å
O ×1 at 0.7440 0.5000 0.8711; neighbours 1 P at 1.49 Å, 1 Co at 1.98 Å
O ×1 at 0.7717 0.5000 0.3641; neighbours 1 P at 1.54 Å, 1 Cu at 1.82 Å
O ×2 at 0.7886 0.2102 0.6635; neighbours 1 P at 1.54 Å, 1 Co at 1.92 Å
O ×1 at 0.8915 0.0000 0.4480; neighbours 1 P at 1.53 Å, 1 Cu at 1.82 Å
Volume 287.5 Å³ per formula unit, formation energy -3853 kJ/mol

### CsErTa6Cl18
Space group P-31c (No. 163), 52 atoms in the conventional cell
Cell: a = 9.139 Å, c = 17.111 Å
Cs ×2 at 0.3333 0.6667 0.7500; neighbours 12 Cl at 3.73–3.78 Å
Er ×2 at 0.6667 0.3333 0.7500; neighbours 6 Cl at 2.63 Å
Ta ×12 at 0.0394 0.1976 0.0682; neighbours 5 Cl at 2.44–2.66 Å, 4 Ta at 2.86 Å
Cl ×12 at 0.1907 0.9539 0.8376; neighbours 2 Ta at 2.44 Å, 1 Cs at 3.78 Å
Cl ×12 at 0.8553 0.5752 0.4988; neighbours 2 Ta at 2.45 Å
Cl ×12 at 0.3666 0.9165 0.1611; neighbours 1 Er at 2.63 Å, 1 Ta at 2.66 Å, 1 Cs at 3.73 Å
Volume 618.8 Å³ per formula unit, formation energy -4387 kJ/mol
Same arrangement of atoms: CsLuTa6Br18

### TaRu
Space group Cmmm (No. 65), 4 atoms in the conventional cell
Cell: a = 3.267 Å, b = 4.605 Å, c = 4.157 Å
Ta ×2 at 0.5000 0.0000 0.5000; neighbours 8 Ru at 2.64–3.10 Å, 8 Ta at 2.82–4.16 Å
Ru ×2 at 0.0000 0.0000 0.0000; neighbours 8 Ta at 2.64–3.10 Å, 6 Ru at 2.82–3.27 Å
Volume 31.3 Å³ per formula unit, formation energy -26 kJ/mol

### Pb3I2O12
Space group C2/c (No. 15), 68 atoms in the conventional cell
Cell: a = 14.168 Å, b = 8.441 Å, c = 9.422 Å, β = 121.36 °
Pb ×8 at 0.6393 0.3572 0.5013; neighbours 6 O at 2.09–2.54 Å
Pb ×4 at 0.5000 0.9521 0.2500; neighbours 6 O at 2.50–2.66 Å
I ×8 at 0.8534 0.2437 0.8347; neighbours 6 O at 1.78–1.95 Å
O ×8 at 0.5051 0.1995 0.4163; neighbours 1 I at 1.93 Å, 2 Pb at 2.11–2.59 Å
O ×8 at 0.8011 0.7135 0.7796; neighbours 1 I at 1.89 Å, 1 Pb at 2.15 Å
O ×8 at 0.8748 0.0729 0.7246; neighbours 1 I at 1.89 Å, 1 Pb at 2.12 Å
O ×8 at 0.6498 0.9054 0.5459; neighbours 1 I at 1.78 Å, 1 Pb at 2.50 Å
O ×8 at 0.6044 0.5992 0.4917; neighbours 1 I at 1.87 Å, 1 Pb at 2.09 Å
O ×8 at 0.8215 0.3677 0.6394; neighbours 1 I at 1.95 Å, 3 Pb at 2.21–2.66 Å
Volume 240.6 Å³ per formula unit, formation energy -837 kJ/mol

### YH3O3
Space group P6_3/m (No. 176), 14 atoms in the conventional cell
Cell: a = 6.251 Å, c = 3.518 Å
Y ×2 at 0.3333 0.6667 0.2500; neighbours 9 O at 2.40–2.44 Å
H ×6 at 0.8620 0.1385 0.2500; neighbours 1 O at 0.96 Å
O ×6 at 0.6040 0.6887 0.7500; neighbours 1 H at 0.96 Å, 3 Y at 2.40–2.44 Å
Volume 59.5 Å³ per formula unit, formation energy -1481 kJ/mol
Same arrangement of atoms: GdH3O3, NdH3O3, DyH3O3, EuH3O3

### BaN
Space group Fm-3m (No. 225), 8 atoms in the conventional cell
Cell: a = 5.648 Å
Ba ×4 at 0.5000 0.5000 0.5000; neighbours 6 N at 2.82 Å
N ×4 at 0.0000 0.0000 0.0000; neighbours 6 Ba at 2.82 Å
Volume 45.0 Å³ per formula unit, formation energy 0 kJ/mol
Same arrangement of atoms: SrO, AgI, PuO, NiCl

### Sr4Ca4Co7FeO24
Space group P1 (No. 1), 40 atoms in the conventional cell
Cell: a = 7.545 Å, b = 7.587 Å, c = 7.598 Å, α = 90.04 °, β = 90.07 °, γ = 90.01 °
Sr ×1 at 0.7562 0.7454 0.2503; neighbours 12 O at 2.45–2.96 Å
Sr ×1 at 0.7539 0.2392 0.2494; neighbours 12 O at 2.57–2.93 Å
Sr ×1 at 0.2569 0.2512 0.2479; neighbours 12 O at 2.43–3.11 Å
Sr ×1 at 0.2464 0.7600 0.7502; neighbours 12 O at 2.56–2.85 Å
Ca ×1 at 0.7420 0.7478 0.7542; neighbours 12 O at 2.34–3.13 Å
Ca ×1 at 0.7434 0.2327 0.7514; neighbours 12 O at 2.34–2.97 Å
Ca ×1 at 0.2589 0.7611 0.2491; neighbours 12 O at 2.34–3.01 Å
Ca ×1 at 0.2285 0.2598 0.7491; neighbours 11 O at 2.37–3.01 Å
Fe ×1 at 0.0005 0.9991 0.9984; neighbours 6 O at 1.87–1.89 Å
Co ×1 at 0.9996 0.5017 0.9992; neighbours 6 O at 1.77–2.00 Å
Co ×1 at 0.0001 0.9987 0.5025; neighbours 6 O at 1.78–1.99 Å
Co ×1 at 0.9995 0.5016 0.5031; neighbours 6 O at 1.78–2.07 Å
Co ×1 at 0.4995 1.0000 0.9968; neighbours 6 O at 1.81–1.95 Å
Co ×1 at 0.4998 0.4991 0.9970; neighbours 6 O at 1.79–2.03 Å
Co ×1 at 0.4987 0.0002 0.5025; neighbours 6 O at 1.80–2.03 Å
Co ×1 at 0.5000 0.5004 0.5018; neighbours 6 O at 1.78–2.01 Å
O ×1 at 0.7559 0.9751 0.0243; neighbours 1 Fe at 1.87 Å, 1 Co at 1.95 Å, 2 Sr at 2.45–2.63 Å, 2 Ca at 2.68–2.85 Å
O ×1 at 0.7356 0.5226 0.9944; neighbours 2 Co at 1.79–2.00 Å, 2 Ca at 2.50–2.87 Å, 2 Sr at 2.58–2.90 Å
O ×1 at 0.7659 0.9779 0.4793; neighbours 2 Co at 1.78–2.03 Å, 2 Sr at 2.48–2.64 Å, 2 Ca at 2.73–2.83 Å
O ×1 at 0.7650 0.5276 0.5065; neighbours 2 Co at 1.78–2.01 Å, 2 Ca at 2.52–2.92 Å, 2 Sr at 2.55–2.93 Å
O ×1 at 0.2456 0.0322 0.9612; neighbours 1 Fe at 1.89 Å, 1 Co at 1.95 Å, 2 Ca at 2.37–3.01 Å, 2 Sr at 2.61–2.74 Å
O ×1 at 0.2637 0.4773 0.9938; neighbours 2 Co at 1.79–2.00 Å, 2 Ca at 2.50–2.90 Å, 2 Sr at 2.58–2.84 Å
O ×1 at 0.2350 0.0297 0.5327; neighbours 2 Co at 1.80–2.02 Å, 2 Ca at 2.40–2.97 Å, 2 Sr at 2.63–2.75 Å
O ×1 at 0.2351 0.4745 0.5064; neighbours 2 Co at 1.79–2.01 Å, 2 Ca at 2.46–2.93 Å, 2 Sr at 2.60–2.85 Å
O ×1 at 0.0252 0.0286 0.2438; neighbours 1 Fe at 1.89 Å, 1 Co at 1.99 Å, 3 Sr at 2.43–2.96 Å, 1 Ca at 2.69 Å
O ×1 at 0.9967 0.4754 0.2320; neighbours 2 Co at 1.78–2.07 Å, 3 Sr at 2.57–2.74 Å, 1 Ca at 2.94 Å
O ×1 at 0.9677 0.9591 0.7552; neighbours 1 Fe at 1.89 Å, 1 Co at 1.96 Å, 3 Ca at 2.34–3.01 Å, 1 Sr at 2.59 Å
O ×1 at 0.9987 0.5301 0.7680; neighbours 2 Co at 1.77–2.02 Å, 3 Ca at 2.55–2.97 Å, 1 Sr at 2.56 Å
O ×1 at 0.4693 0.0030 0.2490; neighbours 2 Co at 1.93 Å, 1 Ca at 2.43 Å, 3 Sr at 2.47–2.92 Å
O ×1 at 0.4999 0.4981 0.2642; neighbours 2 Co at 1.81–2.03 Å, 3 Sr at 2.62–2.75 Å, 1 Ca at 2.70 Å
O ×1 at 0.5421 0.9857 0.7504; neighbours 2 Co at 1.90 Å, 2 Ca at 2.35–2.41 Å, 1 Sr at 2.81 Å
O ×1 at 0.5015 0.5037 0.7362; neighbours 2 Co at 1.78–1.98 Å, 3 Ca at 2.60–2.77 Å, 1 Sr at 2.74 Å
O ×1 at 0.0348 0.7574 0.0324; neighbours 1 Fe at 1.87 Å, 1 Co at 1.97 Å, 2 Ca at 2.36–3.06 Å, 2 Sr at 2.68 Å
O ×1 at 0.9732 0.2433 0.9635; neighbours 1 Fe at 1.88 Å, 1 Co at 1.99 Å, 2 Ca at 2.37–2.53 Å, 2 Sr at 2.73–3.04 Å
O ×1 at 0.0359 0.7518 0.4632; neighbours 2 Co at 1.92–1.94 Å, 2 Ca at 2.34–3.13 Å, 2 Sr at 2.66–2.70 Å
O ×1 at 0.9695 0.2499 0.5409; neighbours 2 Co at 1.94 Å, 2 Ca at 2.34–2.51 Å, 2 Sr at 2.75–3.11 Å
O ×1 at 0.4748 0.7625 0.0056; neighbours 2 Co at 1.81–2.01 Å, 2 Ca at 2.47–2.78 Å, 2 Sr at 2.59–2.82 Å
O ×1 at 0.5250 0.2368 0.9913; neighbours 2 Co at 1.81–2.00 Å, 2 Ca at 2.46–2.90 Å, 2 Sr at 2.61–2.81 Å
O ×1 at 0.4780 0.7637 0.4944; neighbours 2 Co at 1.80–2.01 Å, 2 Ca at 2.49–2.81 Å, 2 Sr at 2.62–2.81 Å
O ×1 at 0.5216 0.2359 0.5085; neighbours 2 Co at 1.80–2.01 Å, 2 Ca at 2.49–2.88 Å, 2 Sr at 2.64–2.81 Å
Volume 434.9 Å³ per formula unit, formation energy -7463 kJ/mol

## Polymorphs of Na3GdCl6 (±7 meV/atom)

A) Fm-3m, 292.3 Å³ per formula unit, relative energy 156 meV/atom
   Na: 6 Cl at 2.64 Å
   Gd: 6 Cl at 2.63 Å
   Cl: 1 Gd at 2.63 Å, 1 Na at 2.64 Å

B) R-3, 264.5 Å³ per formula unit, relative energy 0 meV/atom
   Na: 6 Cl at 2.72–2.95 Å
   Na: 6 Cl at 2.78 Å
   Gd: 6 Cl at 2.67 Å
   Cl: 1 Gd at 2.67 Å, 3 Na at 2.72–2.95 Å

## Lowest-energy products of mixtures of solids, 0 K

GdCl3 + Sn: no products of lower energy found
YF3 + Bi: no products of lower energy found
PmCl3 + TbCl3: no products of lower energy found
AgBr + AsBr3: no products of lower energy found
BaBr2 + GaBr3: no products of lower energy found
Hf3N4 + 2 Ta → 3 HfN + Ta2N   -40 ± 17 kcal/mol
UO3 + SrO → SrUO4   -42 ± 2 kcal/mol
4 Na2S + 8 Ag2S → Na3AgS2 + 5 NaAg3S2   -38 ± 19 kcal/mol
PdTe + MnTe: no products of lower energy found
InBr3 + SrBr2: no products of lower energy found